# Crystal structures (calculated, from a machine-learned potential, ±0.05 eV/atom)

### Dy6Cu16Al7
Space group Fm-3m (No. 225), 116 atoms in the conventional cell
Cell: a = 12.258 Å
Dy ×24 at 0.5000 0.5000 0.2113; neighbours 8 Cu at 2.94–3.05 Å, 5 Al at 3.10–3.54 Å, 4 Dy at 3.66 Å
Al ×4 at 0.5000 0.0000 0.0000; neighbours 8 Cu at 2.58 Å, 6 Dy at 3.54 Å
Al ×24 at 0.2500 0.7500 0.0000; neighbours 8 Cu at 2.51–2.68 Å, 4 Dy at 3.10 Å
Cu ×32 at 0.6214 0.6214 0.3786; neighbours 4 Al at 2.58–2.68 Å, 6 Cu at 2.67–2.98 Å, 3 Dy at 2.94 Å
Cu ×32 at 0.8262 0.8262 0.1738; neighbours 3 Al at 2.51 Å, 6 Cu at 2.64–2.67 Å, 3 Dy at 3.05 Å
Volume 460.4 Å³ per formula unit, formation energy −0.377 eV/atom
Same arrangement of atoms: Ti6Co16Si7, Ta6Co16Ge7, Er6Cu16Al7, Zr6Ni16Ge7

### Na16Ba6N
Space group Im-3m (No. 229), 46 atoms in the conventional cell
Cell: a = 12.320 Å
Ba ×12 at 0.5000 0.5000 0.7293; neighbours 1 N at 2.83 Å, 4 Ba at 4.00 Å, 12 Na at 4.27–4.51 Å
Na ×8 at 0.2500 0.2500 0.2500; neighbours 6 Na at 3.51 Å, 6 Ba at 4.36 Å
Na ×24 at 0.3465 0.0000 0.3465; neighbours 8 Na at 3.51–3.78 Å, 4 Ba at 4.27–4.51 Å
N ×2 at 0.5000 0.5000 0.5000; neighbours 6 Ba at 2.83 Å
Volume 935.1 Å³ per formula unit, formation energy −0.067 eV/atom

### Ba2Fe3O8
Space group P4/mmm (No. 123), 13 atoms in the conventional cell
Cell: a = 3.807 Å, c = 11.726 Å
Ba ×2 at 0.0000 0.0000 0.1735; neighbours 12 O at 2.69–2.80 Å
Fe ×2 at 0.5000 0.5000 0.3388; neighbours 5 O at 1.91–1.98 Å
Fe ×1 at 0.5000 0.5000 0.0000; neighbours 6 O at 1.90–1.99 Å
O ×4 at 0.5000 0.0000 0.3489; neighbours 2 Fe at 1.91 Å, 2 Ba at 2.80 Å
O ×2 at 0.0000 0.5000 0.0000; neighbours 2 Fe at 1.90 Å, 4 Ba at 2.79 Å
O ×2 at 0.5000 0.5000 0.1696; neighbours 2 Fe at 1.98 Å, 4 Ba at 2.69 Å
Volume 169.9 Å³ per formula unit, formation energy −1.791 eV/atom
Same arrangement of atoms: Ba2Co3O8